Bond lengths by coordination number (calculated)

| bond | neighbours | average length, median (Å) | average length, middle 80% (Å) | crystals | example |
| --- | --- | --- | --- | --- | --- |
| Ni(II)–O | 3 | 1.85 | 1.83–1.92 | 10 | Li2BaNiO3 |
| Ni(II)–O | 4 | 1.96 | 1.89–2.01 | 96 | Li2NiSiO4 |
| Ni(II)–O | 5 | 2.03 | 2.01–2.08 | 63 | Li2NiP2O7 |
| Ni(II)–O | 6 | 2.08 | 2.04–2.12 | 207 | Li2NiP4O12 |


| bond | neighbours | average length, median (Å) | average length, middle 80% (Å) | crystals | example |
| --- | --- | --- | --- | --- | --- |
| Ni–O | 2 | 1.77 | 1.70–1.85 | 22 | Na5NiCO5 |
| Ni–O | 3 | 1.86 | 1.82–1.97 | 30 | Li3NiO2F |
| Ni–O | 4 | 1.94 | 1.83–2.01 | 310 | KNiBr3O6 |
| Ni–O | 5 | 2.02 | 1.90–2.08 | 251 | Na3NiSiCO7 |
| Ni–O | 6 | 2.04 | 1.89–2.10 | 2416 | Li4Co2Ni3TiP6O24 |


bond   neighbours  average length, median (Å)  average length, middle 80% (Å)  crystals  example
Mn–Se  4           2.55                        2.46–2.57                       60        Rb2Mn3Se4
Mn–Se  6           2.71                        2.62–2.76                       45        MnSe


bond: Mo–O, Mo–O, Mo–O, Mo–O
neighbours: 4, 5, 6, 8
average length, median (Å): 1.77, 1.89, 1.99, 1.96
average length, middle 80% (Å): 1.76–1.79, 1.85–2.15, 1.91–2.10, 1.95–2.15
crystals: 699, 21, 482, 6
example: Rb2Mn2Mo3O12, Na4MoO5, Sr2VMoO6, Cs2MoO8